## Crystal structures (computed, ±0.7 kcal/mol per atom)

SrCaMn2O6
Space group I-42m (No. 121), 20 atoms in the conventional cell
Cell: a = 5.269 Å, c = 7.626 Å
Sr ×2; neighbours 12 O at 2.51–2.85 Å
Ca ×2; neighbours 12 O at 2.40–2.94 Å
Mn ×4; neighbours 6 O at 1.89–1.91 Å
O ×4; neighbours 2 Mn at 1.91 Å, 2 Ca at 2.63 Å, 2 Sr at 2.63 Å
O ×8; neighbours 2 Mn at 1.89 Å, 2 Ca at 2.40–2.94 Å, 2 Sr at 2.51–2.85 Å
Volume 105.9 Å³ per formula unit, formation energy −580 kcal/mol
Same arrangement of atoms: SrLaMn2O6, BaSrHf2O6, SrNdMn2O6

---

Sr3CaMn2O8
Space group P4mm (No. 99), 14 atoms in the conventional cell
Cell: a = 3.756 Å, c = 12.279 Å
Sr ×1; neighbours 9 O at 2.49–2.66 Å
Sr ×1; neighbours 9 O at 2.38–2.66 Å
Sr ×1; neighbours 9 O at 2.49–2.66 Å
Ca ×1; neighbours 9 O at 2.38–2.66 Å
Mn ×1; neighbours 6 O at 1.88–1.95 Å
Mn ×1; neighbours 6 O at 1.88–1.96 Å
O ×1; neighbours 1 Mn at 1.96 Å, 1 Ca at 2.38 Å, 4 Sr at 2.66 Å
O ×1; neighbours 1 Mn at 1.95 Å, 5 Sr at 2.49–2.66 Å
O ×1; neighbours 1 Mn at 1.89 Å, 1 Sr at 2.38 Å, 4 Ca at 2.66 Å
O ×1; neighbours 1 Mn at 1.95 Å, 5 Sr at 2.49–2.66 Å
O ×2; neighbours 2 Mn at 1.88 Å, 2 Ca at 2.51 Å, 2 Sr at 2.62 Å
O ×2; neighbours 2 Mn at 1.88 Å, 4 Sr at 2.59 Å
Volume 173.2 Å³ per formula unit, formation energy −888 kcal/mol

---

SrCa3Mn4O10
Space group P1 (No. 1), 72 atoms in the conventional cell
Cell: a = 5.470 Å, b = 10.846 Å, c = 15.031 Å, α = 90.05 °, β = 90.42 °, γ = 90.09 °
Sr: neighbours 8 to 10 O at 2.38–3.37 Å
Ca: neighbours 7 to 11 O at 2.22–3.15 Å
Mn: neighbours 4 to 6 O at 1.83–2.35 Å
O: neighbours 2 to 3 Mn at 1.83–2.35 Å, 0 to 4 Ca at 2.22–3.15 Å, 0 to 3 Sr at 2.38–3.37 Å
Volume 222.9 Å³ per formula unit, formation energy −1052 kcal/mol

---

SrCa7Mn8O24
Space group P-1 (No. 2), 160 atoms in the conventional cell
Cell: a = 10.522 Å, b = 10.559 Å, c = 14.893 Å, α = 89.99 °, β = 90.00 °, γ = 90.00 °
Sr: neighbours 12 O at 2.39–3.07 Å
Ca: neighbours 10 to 12 O at 2.31–3.15 Å
Mn: neighbours 6 O at 1.88–1.92 Å
O: neighbours 2 Mn at 1.88–1.92 Å, 1 to 4 Ca at 2.31–3.15 Å, 0 to 3 Sr at 2.39–3.07 Å
Volume 413.7 Å³ per formula unit, formation energy −2336 kcal/mol